## EAc3, E = Ca, Sr and Ba, space group P6_3/mmc (No. 194) (calculated, from a machine-learned potential, ±6 kJ/mol per atom)

- CaAc3: a 7.941 Å, c 6.389 Å, formation energy from the elements 20 kJ/mol
- SrAc3: a 8.079 Å, c 6.472 Å, formation energy from the elements 30 kJ/mol
- BaAc3: a 8.149 Å, c 6.497 Å, formation energy from the elements 32 kJ/mol

---

## RAc3, R = La, Ce, Pr, Nd, Pm, Sm, Eu, Tb, Dy, Ho, Er, Tm, Yb and Lu, space group P6_3/mmc (No. 194)

compound  a (Å)  c (Å)  R–Ac distance (Å)  formation energy (kJ/mol)
LaAc3     7.887  6.326  3.89               6
CeAc3     7.841  6.252  3.84               13
PrAc3     7.824  6.265  3.84               14
NdAc3     7.816  6.250  3.83               15
PmAc3     7.808  6.243  3.83               17
SmAc3     7.820  6.252  3.84               14
EuAc3     7.985  6.392  3.95               15
TbAc3     7.785  6.203  3.81               18
DyAc3     7.775  6.191  3.80               18
HoAc3     7.776  6.185  3.79               19
ErAc3     7.772  6.181  3.79               19
TmAc3     7.773  6.179  3.79               19
YbAc3     7.884  6.309  3.88               11
LuAc3     7.767  6.164  3.78               21